## Median bond lengths in relaxed crystals (computed, from a machine-learned potential)

bond  neighbours  average length, median (Å)  average length, middle 80% (Å)  crystals  example
Hg–I  4           2.79                        2.77–2.83                       27        Ag2HgI4
Hg–I  6           3.00                        2.97–3.10                       23        Rb2HgAsI6

* * *

## Mixtures of solids and their lowest-energy products at 0 K

Hg2I2 + PmI3: no products of lower energy found
2 MnSe + 3 Ti = TiMn2 + 2 TiSe   -202 ± 30 kJ/mol
2 As2S3 + 3 Re = 4 As + 3 ReS2   -356 ± 40 kJ/mol
3 K2O + U = 5 K + KUO3   -485 ± 19 kJ/mol
KI + Ca: no products of lower energy found
11 ThCl4 + 20 Ho = 11 Th + 4 Ho5Cl11   -1696 ± 80 kJ/mol